Crystal structures of Ag7NbS6 (computed, ±9 kJ/mol)

1) P1, 284.7 Å³ per formula unit, energy above the lowest 17.7 kJ/mol; a = 7.293 Å, b = 7.304 Å, c = 7.315 Å, α = 62.9 °, β = 60.8 °, γ = 60.8 °
   Nb: 4 S at 2.28–2.33 Å
   Ag: 3 to 4 S at 2.49–3.01 Å
   S: 3 to 7 Ag at 2.49–3.01 Å, 0 to 1 Nb at 2.28–2.33 Å

2) Pc, 282.4 Å³ per formula unit, energy above the lowest 0.0 kJ/mol; a = 7.324 Å, b = 7.391 Å, c = 12.687 Å, β = 124.7 °
   Nb: 4 S at 2.29–2.33 Å
   Ag: 3 to 4 S at 2.47–3.17 Å
   S: 3 to 7 Ag at 2.47–3.17 Å, 0 to 1 Nb at 2.29–2.33 Å